Crystal structures (calculated, machine-learned potential, ±1.2 kcal/mol per atom)

### SmFe2
Space group Fd-3m (No. 227), 24 atoms in the conventional cell, origin choice 2
Cell: a = 7.363 Å
Sm ×8 at 0.3750 0.8750 0.8750; neighbours 12 Fe at 3.05 Å, 4 Sm at 3.19 Å
Fe ×16 at 0.5000 0.5000 0.0000; neighbours 6 Fe at 2.60 Å, 6 Sm at 3.05 Å
Volume 49.9 Å³ per formula unit, formation energy -1 kcal/mol

### SmFe3
Space group R-3m (No. 166), 36 atoms in the conventional cell
Cell: a = 5.154 Å, c = 24.654 Å
Sm ×6 at 0.6667 0.3333 0.1914; neighbours 12 Fe at 2.99–3.11 Å, 4 Sm at 3.22–3.50 Å
Sm ×3 at 0.6667 0.3333 0.3333; neighbours 18 Fe at 2.98–3.26 Å, 2 Sm at 3.50 Å
Fe ×18 at 0.6643 0.8321 0.2526; neighbours 7 Fe at 2.48–2.60 Å, 5 Sm at 2.99–3.26 Å
Fe ×6 at 0.6667 0.3333 0.0007; neighbours 9 Fe at 2.48–2.98 Å, 3 Sm at 2.98 Å
Fe ×3 at 0.3333 0.6667 0.1667; neighbours 6 Fe at 2.58 Å, 6 Sm at 3.04 Å
Volume 63.0 Å³ per formula unit, formation energy -1 kcal/mol